# Crystal structures (calculated, from a machine-learned potential, ±0.03 eV per atom)

### Ba2CaV2Si4O14
Space group C2 (No. 5), 46 atoms in the conventional cell
Cell: a = 15.121 Å, b = 5.455 Å, c = 7.344 Å, β = 92.77 °
Ba ×4; neighbours 11 O at 2.70–3.18 Å
Ca ×2; neighbours 8 O at 2.14–2.92 Å
V ×4; neighbours 5 O at 1.76–2.23 Å
Si ×4; neighbours 4 O at 1.60–1.66 Å
Si ×4; neighbours 4 O at 1.61–1.67 Å
O ×4; neighbours 1 Si at 1.60 Å, 1 V at 2.23 Å, 1 Ca at 2.42 Å, 2 Ba at 2.92–3.18 Å
O ×4; neighbours 1 Si at 1.62 Å, 1 V at 1.98 Å, 2 Ba at 2.70–2.82 Å
O ×2; neighbours 2 Si at 1.62 Å, 2 Ca at 2.53–2.92 Å
O ×2; neighbours 2 Si at 1.61 Å
O ×4; neighbours 1 V at 1.76 Å, 1 Ca at 2.14 Å, 1 Ba at 3.08 Å
O ×4; neighbours 2 Si at 1.66–1.67 Å, 2 Ba at 2.97–2.99 Å
O ×4; neighbours 1 Si at 1.61 Å, 1 V at 2.17 Å, 1 Ca at 2.71 Å, 2 Ba at 2.85–2.99 Å
O ×4; neighbours 1 Si at 1.61 Å, 1 V at 1.97 Å, 2 Ba at 2.72–2.78 Å
Volume 302.5 Å³ per formula unit, formation energy -69.60 eV per formula unit

### Ba2CaV2Si4O14
Space group P1 (No. 1), 23 atoms in the conventional cell
Cell: a = 5.792 Å, b = 7.194 Å, c = 7.959 Å, α = 89.88 °, β = 74.46 °, γ = 77.41 °
Ba ×1; neighbours 9 O at 2.52–3.41 Å
Ba ×1; neighbours 10 O at 2.54–3.34 Å
Ca ×1; neighbours 7 O at 2.34–2.98 Å
V ×1; neighbours 5 O at 1.83–2.10 Å, 1 V at 2.84 Å
V ×1; neighbours 5 O at 1.84–2.14 Å, 1 V at 2.84 Å
Si ×1; neighbours 4 O at 1.61 Å
Si ×1; neighbours 4 O at 1.61–1.63 Å
Si ×1; neighbours 4 O at 1.57–1.66 Å
Si ×1; neighbours 4 O at 1.59–1.65 Å
O ×1; neighbours 1 Si at 1.62 Å, 1 V at 2.01 Å, 2 Ba at 2.76–2.82 Å
O ×1; neighbours 1 Si at 1.62 Å, 1 V at 1.94 Å, 2 Ba at 2.79–3.01 Å
O ×1; neighbours 1 Si at 1.62 Å, 1 V at 2.14 Å, 1 Ca at 2.34 Å, 1 Ba at 3.08 Å
O ×1; neighbours 1 Si at 1.59 Å, 1 Ca at 2.38 Å, 2 Ba at 2.78–2.87 Å
O ×1; neighbours 2 Si at 1.61 Å
O ×1; neighbours 2 Si at 1.65 Å, 1 Ca at 2.56 Å
O ×1; neighbours 2 V at 1.83–2.07 Å, 1 Ca at 2.37 Å, 1 Ba at 3.06 Å
O ×1; neighbours 2 V at 1.84–2.10 Å, 1 Ca at 2.44 Å, 1 Ba at 2.80 Å
O ×1; neighbours 2 Si at 1.63–1.66 Å, 1 Ba at 2.96 Å, 1 Ca at 2.98 Å
O ×1; neighbours 2 Si at 1.63–1.65 Å, 2 Ba at 2.90–3.34 Å
O ×1; neighbours 1 Si at 1.61 Å, 1 V at 1.94 Å, 2 Ba at 2.79–3.41 Å
O ×1; neighbours 1 Si at 1.61 Å, 1 V at 1.95 Å, 2 Ba at 2.68–2.82 Å
O ×1; neighbours 1 Si at 1.57 Å, 2 Ba at 2.52–2.54 Å
O ×1; neighbours 1 Si at 1.61 Å, 1 V at 2.10 Å, 1 Ca at 2.37 Å, 1 Ba at 3.20 Å
Volume 311.2 Å³ per formula unit, formation energy -71.20 eV per formula unit

### BaCaSn4O8
Space group P-31m (No. 162), 14 atoms in the conventional cell
Cell: a = 6.011 Å, c = 6.869 Å
Ba ×1; neighbours 12 O at 2.72–3.47 Å
Ca ×1; neighbours 6 O at 2.35 Å
Sn ×4; neighbours 4 O at 1.98–2.09 Å
O ×6; neighbours 2 Sn at 2.09 Å, 1 Ca at 2.35 Å, 1 Ba at 2.72 Å
O ×2; neighbours 2 Sn at 1.98 Å, 3 Ba at 3.47 Å
Volume 215.0 Å³ per formula unit, formation energy -28.20 eV per formula unit
Same arrangement of atoms: BaCaBi4O8, BaZnBi4O8

### BaCaTbSnO6
Space group F-43m (No. 216), 40 atoms in the conventional cell
Cell: a = 8.297 Å
Ba ×4; neighbours 12 O at 2.93 Å
Ca ×4; neighbours 12 O at 2.93 Å
Tb ×4; neighbours 6 O at 2.12 Å
Sn ×4; neighbours 6 O at 2.03 Å
O ×24; neighbours 1 Sn at 2.03 Å, 1 Tb at 2.12 Å, 2 Ca at 2.93 Å, 2 Ba at 2.93 Å
Volume 142.8 Å³ per formula unit, formation energy -28.87 eV per formula unit
Same arrangement of atoms: SrCeEuCrO6, SrEuHfSbO6, NaLaMnWO6, KLaYBiO6

### BaCaZrSnO6
Space group F-43m (No. 216), 40 atoms in the conventional cell
Cell: a = 8.187 Å
Ba ×4; neighbours 12 O at 2.89 Å
Ca ×4; neighbours 12 O at 2.89 Å
Zr ×4; neighbours 6 O at 2.06 Å
Sn ×4; neighbours 6 O at 2.03 Å
O ×24; neighbours 1 Sn at 2.03 Å, 1 Zr at 2.06 Å, 2 Ba at 2.89 Å, 2 Ca at 2.89 Å
Volume 137.2 Å³ per formula unit, formation energy -30.65 eV per formula unit
Same arrangement of atoms: SrEuYWO6, NiNdEuSbO6, NaLaZrVO6, KTbPrNbO6

### BaSrCaWO6
Space group F-43m (No. 216), 40 atoms in the conventional cell
Cell: a = 8.297 Å
Ba ×4; neighbours 12 O at 2.94 Å
Sr ×4; neighbours 12 O at 2.94 Å
Ca ×4; neighbours 6 O at 2.24 Å
W ×4; neighbours 6 O at 1.91 Å
O ×24; neighbours 1 W at 1.91 Å, 1 Ca at 2.24 Å, 2 Ba at 2.94 Å, 2 Sr at 2.94 Å
Volume 142.8 Å³ per formula unit, formation energy -30.43 eV per formula unit
Same arrangement of atoms: NaEuTiSnO6, BaSrCeZrO6, SmEuFeHfO6, NaNdHfNbO6

### Ba8Sr3CaW4O24
Space group P-1 (No. 2), 40 atoms in the conventional cell
Cell: a = 5.962 Å, b = 10.379 Å, c = 10.460 Å, α = 81.15 °, β = 73.63 °, γ = 89.93 °
Ba ×2; neighbours 12 O at 2.67–3.44 Å
Ba ×2; neighbours 12 O at 2.65–3.39 Å
Ba ×2; neighbours 12 O at 2.75–3.38 Å
Ba ×2; neighbours 12 O at 2.68–3.50 Å
Sr ×2; neighbours 6 O at 2.39–2.43 Å
Sr ×1; neighbours 6 O at 2.40–2.41 Å
Ca ×1; neighbours 6 O at 2.30–2.32 Å
W ×2; neighbours 6 O at 1.91–1.94 Å
W ×2; neighbours 6 O at 1.91–1.94 Å
O ×2; neighbours 1 W at 1.94 Å, 1 Ca at 2.32 Å, 4 Ba at 2.80–3.15 Å
O ×2; neighbours 1 W at 1.91 Å, 1 Sr at 2.40 Å, 4 Ba at 2.75–3.38 Å
O ×2; neighbours 1 W at 1.92 Å, 1 Sr at 2.41 Å, 4 Ba at 2.71–3.39 Å
O ×2; neighbours 1 W at 1.92 Å, 1 Sr at 2.40 Å, 4 Ba at 2.74–3.43 Å
O ×2; neighbours 1 W at 1.94 Å, 1 Ca at 2.30 Å, 4 Ba at 2.68–3.29 Å
O ×2; neighbours 1 W at 1.92 Å, 1 Sr at 2.43 Å, 4 Ba at 2.75–3.35 Å
O ×2; neighbours 1 W at 1.91 Å, 1 Sr at 2.40 Å, 4 Ba at 2.65–3.44 Å
O ×2; neighbours 1 W at 1.92 Å, 1 Sr at 2.41 Å, 4 Ba at 2.67–3.50 Å
O ×2; neighbours 1 W at 1.91 Å, 1 Sr at 2.39 Å, 4 Ba at 2.77–3.34 Å
O ×2; neighbours 1 W at 1.93 Å, 1 Sr at 2.40 Å, 4 Ba at 2.80–3.18 Å
O ×2; neighbours 1 W at 1.93 Å, 1 Sr at 2.40 Å, 4 Ba at 2.84–3.24 Å
O ×2; neighbours 1 W at 1.94 Å, 1 Ca at 2.32 Å, 4 Ba at 2.79–3.15 Å
Volume 613.0 Å³ per formula unit, formation energy -121.32 eV per formula unit

### BaSrCaWO6
Space group P-1 (No. 2), 20 atoms in the conventional cell
Cell: a = 5.857 Å, b = 5.858 Å, c = 8.273 Å, α = 89.61 °, β = 89.69 °, γ = 89.77 °
Ba ×2; neighbours 12 O at 2.69–3.46 Å
Sr ×2; neighbours 12 O at 2.55–3.32 Å
Ca ×1; neighbours 6 O at 2.27–2.30 Å
Ca ×1; neighbours 6 O at 2.27–2.29 Å
W ×1; neighbours 6 O at 1.92–1.93 Å
W ×1; neighbours 6 O at 1.92 Å
O ×2; neighbours 1 W at 1.92 Å, 1 Ca at 2.27 Å, 2 Ba at 2.70–2.84 Å, 2 Sr at 2.93–3.27 Å
O ×2; neighbours 1 W at 1.93 Å, 1 Ca at 2.29 Å, 2 Sr at 2.58–3.04 Å, 2 Ba at 2.80–3.39 Å
O ×2; neighbours 1 W at 1.93 Å, 1 Ca at 2.30 Å, 2 Sr at 2.57–2.94 Å, 2 Ba at 2.86–3.46 Å
O ×2; neighbours 1 W at 1.92 Å, 1 Ca at 2.27 Å, 2 Ba at 2.70–2.90 Å, 2 Sr at 2.88–3.27 Å
O ×2; neighbours 1 W at 1.92 Å, 1 Ca at 2.28 Å, 2 Sr at 2.58–3.32 Å, 2 Ba at 2.69–3.21 Å
O ×2; neighbours 1 W at 1.93 Å, 1 Ca at 2.29 Å, 2 Sr at 2.55–3.32 Å, 2 Ba at 2.96 Å
Volume 141.9 Å³ per formula unit, formation energy -30.69 eV per formula unit